Crystal structure (computed, ±0.05 eV per atom)

### Pr2AuP3
Space group Pnma (No. 62), 24 atoms in the conventional cell
Cell: a = 7.641 Å, b = 4.169 Å, c = 15.994 Å
Pr ×4 at 0.9021 0.2500 0.7963
Pr ×4 at 0.7338 0.7500 0.0236
P ×4 at 0.6155 0.2500 0.9119
P ×4 at 0.7986 0.2500 0.2033
P ×4 at 0.9663 0.2500 0.0924
Au ×4 at 0.5110 0.7500 0.8491
Volume 127.4 Å³ per formula unit, formation energy -7.04 eV per formula unit

* * *

Crystal structures (±1.2 kcal/mol per atom)

### Mg5Tm
Space group P-6m2 (No. 187), 6 atoms in the conventional cell
Cell: a = 3.259 Å, c = 15.775 Å
Tm ×1 at 0.3333 0.6667 0.5000; neighbours 6 Tm at 3.26 Å, 6 Mg at 3.34 Å
Mg ×2 at 0.6667 0.3333 0.6751; neighbours 9 Mg at 3.18–3.26 Å, 3 Tm at 3.34 Å
Mg ×2 at 0.3333 0.6667 0.8379; neighbours 12 Mg at 3.17–3.26 Å
Mg ×1 at 0.6667 0.3333 0.0000; neighbours 12 Mg at 3.17–3.26 Å
Volume 145.1 Å³ per formula unit, formation energy 1 kcal/mol

### Mg2TiBO5
Space group Pbam (No. 55), 36 atoms in the conventional cell
Cell: a = 9.247 Å, b = 12.327 Å, c = 3.042 Å
Mg ×2 at 0.0000 0.0000 0.5000; neighbours 6 O at 2.03–2.10 Å
Mg ×4 at 0.0054 0.7184 0.5000; neighbours 6 O at 1.97–2.15 Å
Mg ×2 at 0.0000 0.5000 0.0000; neighbours 6 O at 2.09–2.11 Å
Ti ×4 at 0.2406 0.8850 0.0000; neighbours 6 O at 1.97–2.13 Å
B ×4 at 0.2765 0.6395 0.0000; neighbours 3 O at 1.37 Å
O ×4 at 0.3535 0.5429 0.0000; neighbours 1 B at 1.39 Å, 2 Mg at 2.10 Å, 1 Ti at 2.13 Å
O ×4 at 0.3851 0.9219 0.5000; neighbours 3 Mg at 2.06–2.09 Å, 2 Ti at 2.07 Å
O ×4 at 0.1279 0.6416 0.0000; neighbours 1 B at 1.37 Å, 3 Mg at 2.11 Å
O ×4 at 0.1099 0.8576 0.5000; neighbours 2 Mg at 1.97–2.03 Å, 2 Ti at 1.97 Å
O ×4 at 0.3535 0.7360 0.0000; neighbours 1 B at 1.39 Å, 1 Ti at 2.11 Å, 2 Mg at 2.15 Å
Volume 86.7 Å³ per formula unit, formation energy -639 kcal/mol

### SrCd2Ga2
Space group I4/mmm (No. 139), 10 atoms in the conventional cell
Cell: a = 4.490 Å, c = 11.377 Å
Sr ×2 at 0.0000 0.0000 0.0000; neighbours 8 Ga at 3.41 Å, 8 Cd at 3.62 Å, 4 Sr at 4.49 Å
Cd ×4 at 0.0000 0.5000 0.7500; neighbours 4 Ga at 2.76 Å, 4 Cd at 3.17 Å, 4 Sr at 3.62 Å
Ga ×4 at 0.0000 0.0000 0.6093; neighbours 1 Ga at 2.49 Å, 4 Cd at 2.76 Å, 4 Sr at 3.41 Å
Volume 114.7 Å³ per formula unit, formation energy -44 kcal/mol
Same arrangement of atoms: SrCu2In2, Mg2EuGa2, SrAg2Ge2, NpCu2Si2